Relaxed crystal structures (computed, ±1.2 kcal/mol per atom)

### Ho4Ni2InGe4
Space group C2/m (No. 12), 22 atoms in the conventional cell
Cell: a = 15.265 Å, b = 4.184 Å, c = 6.978 Å, β = 108.70 °
Ho ×4 at 0.3449 0.0000 0.5614; neighbours 5 Ge at 2.87–3.00 Å, 3 Ni at 2.99–3.33 Å, 2 In at 3.29 Å, 7 Ho at 3.45–4.18 Å
Ho ×4 at 0.4094 0.0000 0.1111; neighbours 7 Ge at 2.93–3.31 Å, 3 Ni at 2.98–2.99 Å, 2 In at 3.35 Å, 6 Ho at 3.58–4.18 Å
In ×2 at 0.5000 0.5000 0.5000; neighbours 4 Ge at 2.85–3.04 Å, 8 Ho at 3.29–3.35 Å
Ni ×4 at 0.2182 0.0000 0.1347; neighbours 4 Ge at 2.39–2.52 Å, 6 Ho at 2.98–3.33 Å
Ge ×4 at 0.0661 0.0000 0.1622; neighbours 1 Ni at 2.39 Å, 1 Ge at 2.50 Å, 1 In at 2.85 Å, 6 Ho at 2.87–3.11 Å
Ge ×4 at 0.2021 0.0000 0.7637; neighbours 3 Ni at 2.41–2.52 Å, 6 Ho at 2.95–3.31 Å, 1 In at 3.04 Å
Volume 211.1 Å³ per formula unit, formation energy -226 kcal/mol

---

### Na14Zn5Si6Ge3S6O48
Space group P1 (No. 1), 246 atoms in the conventional cell
Cell: a = 8.799 Å, b = 15.519 Å, c = 21.712 Å, α = 85.79 °, β = 88.94 °, γ = 87.87 °
Na: neighbours 5 to 9 O at 2.19–3.05 Å
Zn: neighbours 3 to 5 O at 1.85–2.34 Å
Si: neighbours 4 O at 1.57–1.74 Å
Ge: neighbours 4 to 6 O at 1.72–2.16 Å
S: neighbours 4 O at 1.43–1.54 Å
O: neighbours 0 to 1 Si at 1.57–1.74 Å, 0 to 1 Zn at 1.85–2.34 Å, 0 to 4 Na at 2.19–3.05 Å, 0 to 1 S at 1.43–1.54 Å, 0 to 1 Ge at 1.72–2.16 Å
Volume 984.8 Å³ per formula unit, formation energy -4100 kcal/mol

---

### MnHO2
Space group P4_12_12 (No. 92), 32 atoms in the conventional cell
Cell: a = 5.918 Å, c = 8.770 Å
Mn ×8 at 0.4689 0.7505 0.3749; neighbours 6 O at 1.90–2.25 Å
H ×8 at 0.2891 0.6814 0.8647; neighbours 1 O at 0.97 Å
O ×8 at 0.2219 0.5498 0.3457; neighbours 3 Mn at 1.90–1.94 Å
O ×8 at 0.7769 0.9715 0.8465; neighbours 1 H at 0.97 Å, 3 Mn at 1.95–2.25 Å
Volume 38.4 Å³ per formula unit, formation energy -152 kcal/mol

---

### TmRh5Si3
Space group P6_3/m (No. 176), 54 atoms in the conventional cell
Cell: a = 15.408 Å, c = 3.822 Å
Tm ×6 at 0.9005 0.2936 0.7500; neighbours 6 Si at 3.01–3.05 Å, 12 Rh at 3.02–3.51 Å, 2 Tm at 3.82 Å
Si ×6 at 0.7611 0.3183 0.2500; neighbours 6 Rh at 2.38–2.50 Å, 2 Tm at 3.04 Å
Si ×6 at 0.1308 0.2497 0.7500; neighbours 7 Rh at 2.31–2.48 Å, 2 Tm at 3.05 Å
Si ×6 at 0.9386 0.5681 0.7500; neighbours 7 Rh at 2.34–2.48 Å, 2 Tm at 3.01 Å
Rh ×6 at 0.9248 0.4610 0.2500; neighbours 4 Si at 2.36–2.46 Å, 5 Rh at 2.74–2.83 Å, 3 Tm at 3.08–3.37 Å
Rh ×6 at 0.4134 0.2603 0.2500; neighbours 4 Si at 2.37–2.48 Å, 5 Rh at 2.74–2.84 Å, 3 Tm at 3.02–3.37 Å
Rh ×6 at 0.2238 0.5707 0.2500; neighbours 5 Si at 2.34–2.50 Å, 6 Rh at 2.76–2.84 Å, 2 Tm at 3.40–3.47 Å
Rh ×6 at 0.0280 0.8897 0.2500; neighbours 3 Si at 2.31–2.48 Å, 9 Rh at 2.70–3.38 Å, 1 Tm at 3.51 Å
Rh ×6 at 0.7735 0.0437 0.7500; neighbours 4 Si at 2.35–2.44 Å, 5 Rh at 2.70–2.87 Å, 3 Tm at 3.07–3.33 Å
Volume 131.0 Å³ per formula unit, formation energy -199 kcal/mol

---

### Ca2Pt2Ge
Space group C2/c (No. 15), 20 atoms in the conventional cell
Cell: a = 9.602 Å, b = 5.615 Å, c = 7.886 Å, β = 102.08 °
Ca ×8 at 0.1522 0.6312 0.6538; neighbours 6 Pt at 3.01–3.09 Å, 4 Ge at 3.27–3.50 Å, 7 Ca at 3.54–4.21 Å
Ge ×4 at 0.0000 0.1224 0.7500; neighbours 4 Pt at 2.52 Å, 8 Ca at 3.27–3.50 Å
Pt ×8 at 0.8728 0.1322 0.9993; neighbours 2 Ge at 2.52 Å, 2 Pt at 2.71–2.86 Å, 6 Ca at 3.01–3.09 Å
Volume 103.9 Å³ per formula unit, formation energy -102 kcal/mol

---

### Li2MnO2F
Space group C2 (No. 5), 24 atoms in the conventional cell
Cell: a = 4.921 Å, b = 2.973 Å, c = 14.198 Å, β = 92.05 °
Li ×4 at 0.3239 0.3516 0.3413; neighbours 3 F at 1.97–2.06 Å, 3 O at 2.08–2.21 Å
Li ×2 at 0.5000 0.8584 0.5000; neighbours 6 F at 1.98–2.05 Å
Li ×2 at 0.5000 0.7968 0.0000; neighbours 6 O at 2.07–2.22 Å
Mn ×4 at 0.3383 0.3202 0.8298; neighbours 6 O at 1.92–2.20 Å
O ×4 at 0.3381 0.2613 0.0911; neighbours 3 Mn at 1.92–2.20 Å, 3 Li at 2.07–2.22 Å
O ×4 at 0.4854 0.8790 0.2492; neighbours 3 Mn at 1.92–2.20 Å, 3 Li at 2.08–2.21 Å
F ×4 at 0.3377 0.3604 0.5797; neighbours 6 Li at 1.97–2.06 Å
Volume 51.9 Å³ per formula unit, formation energy -348 kcal/mol

* * *

Relaxed crystal structure (±0.03 eV per atom)

### Mn2PO5
Space group Pnnm (No. 58), 32 atoms in the conventional cell
Cell: a = 8.388 Å, b = 8.439 Å, c = 5.842 Å
Mn ×4; neighbours 6 O at 1.84–2.41 Å, 1 Mn at 2.76 Å
Mn ×4; neighbours 5 O at 2.04–2.10 Å
P ×4; neighbours 4 O at 1.52–1.60 Å
O ×4; neighbours 1 P at 1.60 Å, 2 Mn at 2.05 Å
O ×4; neighbours 3 Mn at 1.84–2.04 Å
O ×4; neighbours 1 P at 1.53 Å, 2 Mn at 2.09 Å
O ×8; neighbours 1 P at 1.52 Å, 2 Mn at 2.04–2.41 Å
Volume 103.4 Å³ per formula unit, formation energy -18.85 eV per formula unit